Relaxed crystal structures (computed, ±0.05 eV/atom)

### K2BaCdSb2
Space group Pmc2_1 (No. 26), 12 atoms in the conventional cell
Cell: a = 5.007 Å, b = 9.785 Å, c = 8.462 Å
K ×2 at 0.0000 0.5785 0.0207; neighbours 5 Sb at 3.60–4.01 Å, 8 K at 3.73–5.01 Å, 2 Cd at 3.93–4.09 Å, 2 Ba at 4.42 Å
K ×2 at 0.5000 0.6598 0.3450; neighbours 4 Sb at 3.34–3.45 Å, 6 K at 3.73–5.01 Å, 2 Cd at 3.96 Å, 2 Ba at 4.04–4.08 Å
Ba ×2 at 0.5000 0.9499 0.9994; neighbours 6 Sb at 3.44–4.14 Å, 4 Cd at 3.59–4.04 Å, 4 K at 4.04–4.42 Å, 4 Ba at 4.34–5.01 Å
Cd ×2 at 0.0000 0.1761 0.1534; neighbours 4 Sb at 2.96–3.15 Å, 4 Ba at 3.59–4.04 Å, 4 K at 3.93–4.09 Å
Sb ×2 at 0.5000 0.3191 0.2385; neighbours 2 Cd at 2.96 Å, 6 K at 3.34–4.01 Å, 2 Ba at 3.44–4.14 Å
Sb ×2 at 0.0000 0.8871 0.2886; neighbours 2 Cd at 3.05–3.15 Å, 3 K at 3.38–3.78 Å, 4 Ba at 3.46–3.55 Å
Volume 207.3 Å³ per formula unit, formation energy -0.755 eV/atom

---

### Li2Ba4Cd3P6
Space group Cmcm (No. 63), 60 atoms in the conventional cell
Cell: a = 4.454 Å, b = 19.751 Å, c = 16.699 Å
Ba ×8 at 0.0000 0.0158 0.3780; neighbours 8 P at 3.23–4.01 Å, 3 Li at 3.39–3.46 Å, 2 Cd at 3.46 Å, 6 Ba at 3.82–4.45 Å
Ba ×8 at 0.0000 0.1720 0.9316; neighbours 6 P at 3.20–3.32 Å, 5 Cd at 3.65–3.94 Å, 6 Ba at 3.82–4.45 Å
Li ×4 at 0.0000 0.1490 0.2500; neighbours 4 P at 2.60–2.73 Å, 5 Cd at 2.90–3.06 Å, 2 Ba at 3.39 Å
Li ×4 at 0.0000 0.4371 0.2500; neighbours 3 P at 2.50–2.60 Å, 1 Cd at 2.79 Å, 4 Ba at 3.46 Å
Cd ×8 at 0.5000 0.1497 0.3753; neighbours 4 P at 2.62–2.92 Å, 2 Li at 3.06 Å, 5 Ba at 3.46–3.94 Å
Cd ×4 at 0.0000 0.2958 0.2500; neighbours 4 P at 2.68–2.77 Å, 2 Li at 2.79–2.90 Å, 4 Ba at 3.82 Å
P ×8 at 0.0000 0.2190 0.3820; neighbours 1 Li at 2.60 Å, 3 Cd at 2.62–2.68 Å, 4 Ba at 3.21–4.01 Å
P ×8 at 0.0000 0.4432 0.4887; neighbours 1 P at 2.28 Å, 1 Cd at 2.92 Å, 6 Ba at 3.23–3.32 Å
P ×4 at 0.5000 0.0689 0.2500; neighbours 3 Li at 2.60–2.73 Å, 2 Cd at 2.63 Å, 4 Ba at 3.26 Å
P ×4 at 0.5000 0.3796 0.2500; neighbours 2 Li at 2.50 Å, 2 Cd at 2.77 Å, 4 Ba at 3.20–3.44 Å
Volume 367.3 Å³ per formula unit, formation energy -0.941 eV/atom

---

### BaMg6Cd
Space group Pm (No. 6), 16 atoms in the conventional cell
Cell: a = 5.607 Å, b = 5.063 Å, c = 15.353 Å, β = 94.80 °
Ba ×1 at 0.1820 0.0000 0.7360; neighbours 2 Cd at 3.44–3.56 Å, 14 Mg at 3.56–4.41 Å, 2 Ba at 5.06 Å
Ba ×1 at 0.1729 0.0000 0.2325; neighbours 2 Cd at 3.43–3.72 Å, 14 Mg at 3.54–4.37 Å, 2 Ba at 5.06 Å
Mg ×1 at 0.1917 0.0000 0.9936; neighbours 2 Cd at 2.96–3.35 Å, 8 Mg at 3.07–3.31 Å, 2 Ba at 3.68–3.95 Å
Mg ×1 at 0.6902 0.0000 0.8929; neighbours 1 Cd at 3.00 Å, 8 Mg at 3.09–3.31 Å, 2 Ba at 3.57–3.81 Å
Mg ×1 at 0.3875 0.5000 0.5942; neighbours 2 Cd at 2.97 Å, 6 Mg at 2.99–3.13 Å, 2 Ba at 3.59 Å
Mg ×1 at 0.8665 0.5000 0.5213; neighbours 7 Mg at 2.99–3.27 Å, 2 Cd at 3.06 Å, 2 Ba at 4.41 Å
Mg ×1 at 0.3211 0.5000 0.8948; neighbours 7 Mg at 3.07–3.27 Å, 2 Ba at 3.56 Å
Mg ×1 at 0.7120 0.5000 0.7637; neighbours 4 Mg at 3.05–3.22 Å, 4 Ba at 3.70–3.90 Å
Mg ×1 at 0.1747 0.0000 0.4960; neighbours 2 Cd at 3.05–3.39 Å, 8 Mg at 3.08–3.21 Å, 2 Ba at 3.68–4.04 Å
Mg ×1 at 0.6652 0.0000 0.4017; neighbours 1 Cd at 3.04 Å, 8 Mg at 3.09–3.31 Å, 2 Ba at 3.63–4.01 Å
Mg ×1 at 0.4153 0.5000 0.0988; neighbours 2 Cd at 2.93 Å, 6 Mg at 3.03–3.20 Å, 2 Ba at 3.60 Å
Mg ×1 at 0.8881 0.5000 0.0161; neighbours 7 Mg at 3.03–3.30 Å, 2 Cd at 3.05 Å, 2 Ba at 4.37 Å
Mg ×1 at 0.2826 0.5000 0.3923; neighbours 8 Mg at 3.08–3.51 Å, 2 Ba at 3.54 Å
Mg ×1 at 0.7125 0.5000 0.2786; neighbours 5 Mg at 3.09–3.51 Å, 4 Ba at 3.73–3.96 Å
Cd ×1 at 0.6642 0.0000 0.5996; neighbours 7 Mg at 2.97–3.39 Å, 2 Ba at 3.44–3.56 Å
Cd ×1 at 0.6735 0.0000 0.0878; neighbours 7 Mg at 2.93–3.35 Å, 2 Ba at 3.43–3.72 Å
Volume 217.2 Å³ per formula unit, formation energy -0.017 eV/atom

---

### BaMg14Cd
Space group P-6m2 (No. 187), 16 atoms in the conventional cell
Cell: a = 6.596 Å, c = 10.526 Å
Ba ×1 at 0.0000 0.0000 0.0000; neighbours 12 Mg at 3.30–3.41 Å
Mg ×3 at 0.0167 0.5083 0.0000; neighbours 10 Mg at 3.13–3.46 Å, 2 Ba at 3.30 Å
Mg ×3 at 0.9900 0.4950 0.5000; neighbours 10 Mg at 3.11–3.40 Å, 2 Cd at 3.30 Å
Mg ×6 at 0.1693 0.8307 0.2672; neighbours 10 Mg at 3.11–3.36 Å, 1 Cd at 3.12 Å, 1 Ba at 3.41 Å
Mg ×2 at 0.6667 0.3333 0.2389; neighbours 12 Mg at 3.21–3.31 Å
Cd ×1 at 0.0000 0.0000 0.5000; neighbours 12 Mg at 3.12–3.30 Å
Volume 396.6 Å³ per formula unit, formation energy 0.061 eV/atom